# Crystal structures (calculated, machine-learned potential, ±3 kJ/mol per atom)

MgTiPO5
Space group P-1 (No. 2), 16 atoms in the conventional cell
Cell: a = 5.218 Å, b = 5.553 Å, c = 7.024 Å, α = 106.70 °, β = 106.89 °, γ = 96.50 °
Mg ×2 at 0.2508 0.8829 0.7489
Ti ×1 at 0.5000 0.5000 0.5000
Ti ×1 at 0.5000 0.5000 0.0000
P ×2 at 0.8270 0.1121 0.7404
O ×2 at 0.6292 0.1483 0.8685
O ×2 at 0.7383 0.2230 0.5616
O ×2 at 0.1682 0.1749 0.3492
O ×2 at 0.8732 0.7742 0.1194
O ×2 at 0.6000 0.4210 0.2528
Volume 91.1 Å³ per formula unit, formation energy -2285 kJ/mol

---

MgTiP2O7
Space group P2_1/c (No. 14), 44 atoms in the conventional cell
Cell: a = 7.023 Å, b = 8.481 Å, c = 9.046 Å, β = 112.87 °
Mg ×4 at 0.6936 0.9397 0.8134
Ti ×4 at 0.2360 0.0706 0.5974
P ×4 at 0.0666 0.7354 0.2528
P ×4 at 0.5324 0.2163 0.9649
O ×4 at 0.7534 0.1649 0.0899
O ×4 at 0.1332 0.6062 0.7186
O ×4 at 0.5445 0.3800 0.8994
O ×4 at 0.9656 0.1143 0.3780
O ×4 at 0.4864 0.0897 0.8380
O ×4 at 0.3826 0.2827 0.5488
O ×4 at 0.8804 0.7606 0.7998
Volume 124.1 Å³ per formula unit, formation energy -2907 kJ/mol